Crystal structures of SrCa7Mn6Al2O23 (computed, ±7 meV/atom)

a) P1, 414.8 Å³ per formula unit, energy above the lowest 0 meV/atom
   Sr: 8 to 12 O at 2.37–3.17 Å
   Ca: 9 to 12 O at 2.25–3.14 Å
   Mn: 5 to 6 O at 1.78–2.27 Å
   Al: 4 to 6 O at 1.71–1.97 Å
   O: 0 to 2 Mn at 1.78–2.27 Å, 0 to 2 Al at 1.71–1.97 Å, 1 to 4 Ca at 2.25–3.14 Å, 0 to 3 Sr at 2.37–3.17 Å
b) Pm, 411.6 Å³ per formula unit, energy above the lowest 6 meV/atom
   Sr: 11 O at 2.42–3.01 Å
   Ca: 10 to 12 O at 2.30–3.13 Å
   Mn: 6 O at 1.88–1.94 Å
   Al: 5 O at 1.71–1.89 Å
   O: 0 to 2 Al at 1.71–1.89 Å, 3 to 4 Ca at 2.30–3.13 Å, 0 to 2 Mn at 1.88–1.94 Å, 0 to 1 Sr at 2.42–3.01 Å